Crystal structures (computed, ±5 kJ/mol per atom)

ZnIn2S4
Space group Fd-3m (No. 227), 56 atoms in the conventional cell, origin choice 2
Cell: a = 10.569 Å
Zn ×8 at 0.6250 0.1250 0.1250
In ×16 at 0.0000 0.7500 0.7500
S ×32 at 0.7453 0.7453 0.2453
Volume 147.6 Å³ per formula unit, formation energy -564 kJ/mol

Zn2In2S5
Space group R3m (No. 160), 27 atoms in the conventional cell
Cell: a = 3.868 Å, c = 45.157 Å
Zn ×3 at 0.3333 0.6667 0.3531
Zn ×3 at 0.0000 0.0000 0.5180
In ×3 at 0.6667 0.3333 0.4360
In ×3 at 0.3333 0.6667 0.5921
S ×3 at 0.6667 0.3333 0.3387
S ×3 at 0.0000 0.0000 0.4685
S ×3 at 0.0000 0.0000 0.6136
S ×3 at 0.3333 0.6667 0.4080
S ×3 at 0.3333 0.6667 0.5373
Volume 195.0 Å³ per formula unit, formation energy -696 kJ/mol

ZnIn2S4
Space group P3m1 (No. 156), 7 atoms in the conventional cell
Cell: a = 3.869 Å, c = 12.123 Å
Zn ×1 at 0.6667 0.3333 0.7076
In ×1 at 0.3333 0.6667 0.3933
In ×1 at 0.0000 0.0000 0.0684
S ×1 at 0.0000 0.0000 0.7517
S ×1 at 0.0000 0.0000 0.2686
S ×1 at 0.6667 0.3333 0.4945
S ×1 at 0.6667 0.3333 0.9839
Volume 157.2 Å³ per formula unit, formation energy -516 kJ/mol

ZnIn2S4
Space group P2/m (No. 10), 14 atoms in the conventional cell
Cell: a = 6.674 Å, b = 3.861 Å, c = 12.490 Å, β = 100.08 °
Zn ×2 at 0.7377 0.0000 0.1966
In ×1 at 0.5000 0.0000 0.5000
In ×2 at 0.2225 0.5000 0.1827
In ×1 at 0.0000 0.5000 0.5000
S ×2 at 0.6099 0.0000 0.8806
S ×2 at 0.1414 0.5000 0.8741
S ×2 at 0.2979 0.5000 0.3883
S ×2 at 0.2041 0.0000 0.6099
Volume 158.4 Å³ per formula unit, formation energy -562 kJ/mol

Zn2In2S5
Space group P6_3mc (No. 186), 18 atoms in the conventional cell
Cell: a = 3.868 Å, c = 30.069 Å
Zn ×2 at 0.6667 0.3333 0.8104
Zn ×2 at 0.3333 0.6667 0.5629
In ×2 at 0.6667 0.3333 0.4216
In ×2 at 0.0000 0.0000 0.6873
S ×2 at 0.3333 0.6667 0.8393
S ×2 at 0.6667 0.3333 0.5414
S ×2 at 0.6667 0.3333 0.9539
S ×2 at 0.6667 0.3333 0.7359
S ×2 at 0.3333 0.6667 0.6452
Volume 194.8 Å³ per formula unit, formation energy -697 kJ/mol

InSb
Space group P6_3mc (No. 186), 4 atoms in the conventional cell
Cell: a = 4.558 Å, c = 7.499 Å
In ×2 at 0.6667 0.3333 0.4879
Sb ×2 at 0.6667 0.3333 0.8620
Volume 67.5 Å³ per formula unit, formation energy -36 kJ/mol

* * *

InSb3
Space group Fm-3m (No. 225), 16 atoms in the conventional cell
Cell: a = 7.460 Å
In ×4 at 0.0000 0.5000 0.5000; neighbours 8 Sb at 3.23 Å
Sb ×8 at 0.7500 0.7500 0.2500; neighbours 4 Sb at 3.23 Å, 4 In at 3.23 Å
Sb ×4 at 0.0000 0.0000 0.5000; neighbours 8 Sb at 3.23 Å
Volume 103.8 Å³ per formula unit, formation energy 67 kJ/mol
Same arrangement of atoms: Sn3Ge, CdTl3

---

InSb
Space group I-4m2 (No. 119), 4 atoms in the conventional cell
Cell: a = 5.786 Å, c = 3.177 Å
In ×2 at 0.0000 0.5000 0.2500; neighbours 4 Sb at 3.00 Å, 2 In at 3.18 Å
Sb ×2 at 0.0000 0.0000 0.5000; neighbours 4 In at 3.00 Å, 2 Sb at 3.18 Å
Volume 53.2 Å³ per formula unit, formation energy -7 kJ/mol
Same arrangement of atoms: HgTe